## Relaxed crystal structure (computed, ±0.03 eV per atom)

### Na4Cd3Se5
Space group Pnma (No. 62), 48 atoms in the conventional cell
Cell: a = 13.980 Å, b = 4.225 Å, c = 20.075 Å
Na ×4; neighbours 5 Se at 2.91–3.10 Å
Na ×4; neighbours 6 Se at 2.98–3.41 Å
Na ×4; neighbours 5 Se at 3.04–3.11 Å
Na ×4; neighbours 5 Se at 2.82–3.05 Å
Cd ×4; neighbours 4 Se at 2.62–2.71 Å
Cd ×4; neighbours 4 Se at 2.60–2.72 Å
Cd ×4; neighbours 4 Se at 2.64–2.65 Å
Se ×4; neighbours 3 Cd at 2.65 Å, 3 Na at 2.82–3.06 Å
Se ×4; neighbours 2 Cd at 2.60–2.62 Å, 4 Na at 2.90–2.93 Å
Se ×4; neighbours 2 Cd at 2.64 Å, 5 Na at 2.91–3.41 Å
Se ×4; neighbours 2 Cd at 2.71 Å, 6 Na at 2.98–3.10 Å
Se ×4; neighbours 3 Cd at 2.64 Å, 3 Na at 3.00–3.05 Å
Volume 296.4 Å³ per formula unit, formation energy -12.44 eV per formula unit